## Crystal structures (calculated, machine-learned potential, ±5 kJ/mol per atom)

### Lu6Fe23
Space group Fm-3m (No. 225), 116 atoms in the conventional cell
Cell: a = 11.891 Å
Lu ×24 at 0.0000 0.0000 0.2068; neighbours 13 Fe at 2.89–3.49 Å, 4 Lu at 3.48 Å
Fe ×4 at 0.0000 0.0000 0.5000; neighbours 8 Fe at 2.50 Å, 6 Lu at 3.49 Å
Fe ×24 at 0.7500 0.7500 0.5000; neighbours 8 Fe at 2.43–2.60 Å, 4 Lu at 3.02 Å
Fe ×32 at 0.6214 0.6214 0.3786; neighbours 10 Fe at 2.50–2.89 Å, 3 Lu at 2.89 Å
Fe ×32 at 0.8254 0.8254 0.1746; neighbours 9 Fe at 2.43–2.59 Å, 3 Lu at 2.96 Å
Volume 420.4 Å³ per formula unit, formation energy -203 kJ/mol
Same arrangement of atoms: Ho6Mn23, Er6Mn23, Lu6Zn23, Th6Cd23

### Al2S3O12
Space group R-3 (No. 148), 102 atoms in the conventional cell
Cell: a = 7.981 Å, c = 21.340 Å
Al ×6 at 0.6667 0.3333 0.1898; neighbours 6 O at 1.87 Å
Al ×6 at 0.3333 0.6667 0.3152; neighbours 6 O at 1.87 Å
S ×18 at 0.3774 0.0462 0.0827; neighbours 4 O at 1.45 Å
O ×18 at 0.5526 0.8090 0.2651; neighbours 1 S at 1.46 Å, 1 Al at 1.87 Å
O ×18 at 0.6413 0.1364 0.2432; neighbours 1 S at 1.45 Å, 1 Al at 1.87 Å
O ×18 at 0.6550 0.5217 0.1412; neighbours 1 S at 1.46 Å, 1 Al at 1.87 Å
O ×18 at 0.7425 0.5526 0.0322; neighbours 1 S at 1.47 Å, 1 Al at 1.88 Å
Volume 196.2 Å³ per formula unit, formation energy -3529 kJ/mol
Same arrangement of atoms: Bi2P3O12, Cr2S3O12, Fe2S3O12, Ni2S3O12

### OF2
Space group Pnma (No. 62), 12 atoms in the conventional cell
Cell: a = 9.746 Å, b = 3.188 Å, c = 5.488 Å
O ×4 at 0.8775 0.2500 0.4164; neighbours 2 F at 1.40 Å
F ×4 at 0.4503 0.2500 0.3047; neighbours 1 O at 1.41 Å
F ×4 at 0.7399 0.2500 0.3405; neighbours 1 O at 1.40 Å
Volume 42.6 Å³ per formula unit, formation energy 9 kJ/mol

### TaVCu
Space group Imma (No. 74), 12 atoms in the conventional cell
Cell: a = 4.781 Å, b = 5.020 Å, c = 7.192 Å
Ta ×4 at 0.0000 0.2500 0.3765; neighbours 6 Cu at 2.84–2.98 Å, 6 V at 2.93 Å, 4 Ta at 3.00–3.07 Å
V ×4 at 0.7500 0.2500 0.7500; neighbours 2 V at 2.39 Å, 4 Cu at 2.50 Å, 6 Ta at 2.93 Å
Cu ×4 at 0.0000 0.5000 0.0000; neighbours 4 V at 2.50 Å, 2 Cu at 2.51 Å, 6 Ta at 2.84–2.98 Å
Volume 43.2 Å³ per formula unit, formation energy 26 kJ/mol

### MnBi4S7
Space group C2/m (No. 12), 24 atoms in the conventional cell
Cell: a = 12.844 Å, b = 3.945 Å, c = 11.815 Å, β = 104.64 °
Mn ×2 at 0.0000 0.0000 0.0000; neighbours 6 S at 2.48–2.70 Å
Bi ×4 at 0.8786 0.0000 0.5730; neighbours 6 S at 2.71–2.91 Å
Bi ×4 at 0.6798 0.0000 0.8382; neighbours 7 S at 2.61–3.36 Å
S ×4 at 0.5316 0.5000 0.8018; neighbours 1 Mn at 2.48 Å, 3 Bi at 2.70–2.91 Å
S ×4 at 0.7432 0.0000 0.3563; neighbours 5 Bi at 2.71–3.36 Å
S ×4 at 0.6478 0.0000 0.0474; neighbours 3 Bi at 2.61–3.02 Å, 2 Mn at 2.70 Å
S ×2 at 0.5000 0.0000 0.5000; neighbours 4 Bi at 2.78 Å
Volume 289.6 Å³ per formula unit, formation energy -494 kJ/mol

### LaNi5Sn
Space group P6_3/mmc (No. 194), 28 atoms in the conventional cell
Cell: a = 4.926 Å, c = 19.789 Å
La ×2 at 0.6667 0.3333 0.7500; neighbours 18 Ni at 2.84–3.21 Å, 2 Sn at 3.22 Å, 6 La at 4.93 Å
La ×2 at 0.0000 0.0000 0.0000; neighbours 12 Ni at 2.97–3.22 Å, 6 Sn at 3.33 Å, 6 La at 4.93 Å
Ni ×12 at 0.1664 0.3328 0.8542; neighbours 7 Ni at 2.46–2.51 Å, 2 Sn at 2.72 Å, 3 La at 3.21 Å
Ni ×4 at 0.6667 0.3333 0.4565; neighbours 3 Ni at 2.48 Å, 4 Sn at 2.59–2.97 Å, 3 La at 2.97 Å
Ni ×2 at 0.6667 0.3333 0.2500; neighbours 9 Ni at 2.51–2.84 Å, 3 La at 2.84 Å
Ni ×2 at 0.0000 0.0000 0.7500; neighbours 9 Ni at 2.50–2.84 Å, 3 La at 2.84 Å
Sn ×4 at 0.6667 0.3333 0.9127; neighbours 10 Ni at 2.59–2.97 Å, 4 La at 3.22–3.33 Å
Volume 104.0 Å³ per formula unit, formation energy -244 kJ/mol
Same arrangement of atoms: PrNi5Sn, CeNi5Sn, NdNi5Sn